Mixtures of solids and their lowest-energy products at 0 K (computed)

2 PbO2 + Os = OsO2 + 2 PbO
Formation energies (kJ/mol): PbO2 -271.6; Os 0.0; OsO2 -285.0; PbO -217.4.
ΔE = 1×(-285.0) + 2×(-217.4) − 2×(-271.6) − 1×(0.0) ≈ -177 ± 13 kJ/mol

Ag2Se + MgSe: no products of lower energy found

TiTe2 + Bi2Te3: no products of lower energy found

---

PbO + Eu2O3: no products of lower energy found

LuN + Zr3N4: no products of lower energy found

SiO2 + Fe2O3: no products of lower energy found

2 MnF4 + TcF4 → 2 MnF3 + TcF6
Formation energies (kcal/mol): MnF4 −265.0; TcF4 −234.5; MnF3 −250.0; TcF6 −293.3.
ΔE = 2×(−250.0) + 1×(−293.3) − 2×(−265.0) − 1×(−234.5) ≈ −29 ± 3 kcal/mol

MgI2 + MnI2: no products of lower energy found

CaCl2 + Ta: no products of lower energy found

EuS + Dy: no products of lower energy found

NiF2 + Rh: no products of lower energy found

---

3 PbO + 2 Ga -> 3 Pb + Ga2O3   -4.63 ± 0.16 eV
CdBr2 + NdBr3: no products of lower energy found
Yb2O3 + 2 La -> 2 Yb + La2O3   -0.07 ± 0.14 eV
2 EuF2 + PdF2 -> Pd + 2 EuF3   -4.62 ± 0.18 eV
Mn3N2 + 4 UN2 -> 3 MnN + U4N7   -0.39 ± 0.6 eV
AsCl5 + PmCl3: no products of lower energy found
US3 + Lu2S3: no products of lower energy found
2 MoSe2 + 9 Pt -> 2 MoPt2 + Pt5Se4   -0.23 ± 0.6 eV
Nd2S3 + Gd -> GdS + 2 NdS   -1.97 ± 0.2 eV
LiI + Mg: no products of lower energy found